Relaxed crystal structure (calculated, machine-learned potential, ±0.05 eV per atom)

Mg6MoSn
Space group Amm2 (No. 38), 16 atoms in the conventional cell
Cell: a = 5.065 Å, b = 5.913 Å, c = 10.808 Å
Mg ×4 at 0.0000 0.2518 0.4198; neighbours 8 Mg at 2.93–3.11 Å, 2 Mo at 3.07–3.09 Å, 2 Sn at 3.08 Å
Mg ×4 at 0.5000 0.7375 0.0827; neighbours 8 Mg at 2.81–3.21 Å, 2 Mo at 3.05 Å, 2 Sn at 3.12 Å
Mg ×2 at 0.5000 0.0000 0.3319; neighbours 10 Mg at 2.96–3.11 Å, 2 Sn at 3.08 Å
Mg ×2 at 0.5000 0.5000 0.3223; neighbours 10 Mg at 2.95–3.21 Å, 2 Mo at 3.02 Å
Sn ×2 at 0.0000 0.0000 0.1699; neighbours 2 Mo at 2.96 Å, 10 Mg at 3.08–3.12 Å
Mo ×2 at 0.0000 0.5000 0.1708; neighbours 2 Sn at 2.96 Å, 10 Mg at 3.02–3.09 Å
Volume 161.8 Å³ per formula unit, formation energy 1.14 eV per formula unit